BaLaMnRuO6 polymorphs (computed, from a machine-learned potential, ±1.5 kcal/mol)

a) Pc, 128.3 Å³ per formula unit, energy above the lowest 1.1 kcal/mol; a = 5.664 Å, b = 5.688 Å, c = 9.758 Å, β = 125.3 °
   Ba: 12 O at 2.62–3.07 Å
   La: 12 O at 2.45–3.39 Å
   Mn: 6 O at 2.08–2.13 Å
   Ru: 6 O at 1.95–1.98 Å
   O: 1 Ru at 1.95–1.98 Å, 1 Mn at 2.08–2.13 Å, 2 La at 2.45–3.39 Å, 2 Ba at 2.62–3.07 Å
b) Cm, 127.9 Å³ per formula unit, energy above the lowest 1.7 kcal/mol; a = 9.753 Å, b = 5.648 Å, c = 5.697 Å, β = 125.4 °
   Ba: 12 O at 2.59–3.11 Å
   La: 12 O at 2.44–3.26 Å
   Mn: 6 O at 2.08–2.11 Å
   Ru: 6 O at 1.94–1.98 Å
   O: 1 Ru at 1.94–1.98 Å, 1 Mn at 2.08–2.11 Å, 2 Ba at 2.59–3.11 Å, 2 La at 2.44–3.26 Å
c) I-4, 124.2 Å³ per formula unit, energy above the lowest 0.0 kcal/mol; a = 5.491 Å, c = 8.241 Å
   Ba: 12 O at 2.70–3.01 Å
   La: 12 O at 2.48–3.19 Å
   Mn: 6 O at 1.94–2.18 Å
   Ru: 6 O at 1.94–2.03 Å
   O: 1 Mn at 1.94–2.18 Å, 1 Ru at 1.94–2.03 Å, 2 La at 2.48–3.19 Å, 2 Ba at 2.70–3.01 Å

---

BaLu2O4 polymorphs (±7 meV/atom)

A) Cmcm, 104.1 Å³ per formula unit, relative energy 48 meV/atom; a = 3.353 Å, b = 11.046 Å, c = 11.245 Å
   Ba (0.500, 0.113, 0.250): 9 O at 2.59–3.55 Å
   Lu (0.500, 0.365, 0.430): 6 O at 2.16–2.38 Å
   O (0.500, 0.000, 0.000): 4 Lu at 2.38 Å, 2 Ba at 3.08 Å
   O (0.500, 0.434, 0.250): 2 Lu at 2.16 Å, 3 Ba at 2.59–3.55 Å
   O (0.500, 0.261, 0.601): 3 Lu at 2.21–2.25 Å, 2 Ba at 2.75 Å

B) Pnma, 102.9 Å³ per formula unit, relative energy 0 meV/atom; a = 10.253 Å, b = 3.371 Å, c = 11.906 Å
   Ba (0.746, 0.250, 0.350): 8 O at 2.68–2.89 Å
   Lu (0.578, 0.250, 0.608): 6 O at 2.22–2.28 Å
   Lu (0.572, 0.250, 0.110): 6 O at 2.20–2.27 Å
   O (0.519, 0.750, 0.717): 3 Lu at 2.22–2.25 Å, 2 Ba at 2.84–2.87 Å
   O (0.570, 0.250, 0.926): 3 Lu at 2.20–2.27 Å, 2 Ba at 2.68 Å
   O (0.614, 0.750, 0.482): 3 Lu at 2.25–2.28 Å, 2 Ba at 2.68 Å
   O (0.709, 0.750, 0.155): 3 Lu at 2.25 Å, 2 Ba at 2.89 Å

---

BaLuFe4O7 polymorphs

A) F-43m, 177.0 Å³ per formula unit, energy above the lowest 22 meV/atom; a = 8.913 Å
   Ba (0.000, 0.000, 0.500): 12 O at 3.15 Å
   Lu (0.250, 0.250, 0.750): 6 O at 2.19 Å
   Fe (0.631, 0.131, 0.631): 4 O at 1.93–2.02 Å
   O (0.496, 0.250, 0.750): 2 Fe at 1.93 Å, 1 Lu at 2.19 Å, 2 Ba at 3.15 Å
   O (0.000, 0.000, 0.000): 4 Fe at 2.02 Å
B) I-4, 173.5 Å³ per formula unit, energy above the lowest 0 meV/atom; a = 6.185 Å, c = 9.071 Å
   Ba (0.500, 0.500, 0.500): 12 O at 2.70–3.61 Å
   Lu (0.000, 0.500, 0.250): 6 O at 2.20 Å
   Fe (0.022, 0.736, 0.633): 4 O at 1.94–2.03 Å
   O (0.705, 0.697, 0.274): 2 Fe at 1.94 Å, 1 Lu at 2.20 Å, 2 Ba at 2.70–3.61 Å
   O (0.500, 0.000, 0.506): 2 Fe at 1.94 Å, 1 Lu at 2.21 Å, 2 Ba at 3.09 Å
   O (0.000, 0.000, 0.500): 4 Fe at 2.03 Å

---

BaMg14B polymorphs

A) P1, 387.1 Å³ per formula unit, energy above the lowest 92 meV/atom
   Ba: 14 Mg at 3.24–4.41 Å, 2 B at 3.41–3.43 Å
   Mg: 6 to 12 Mg at 2.90–3.50 Å, 0 to 1 B at 2.40–2.52 Å, 0 to 2 Ba at 3.24–4.41 Å
   B: 5 Mg at 2.40–2.52 Å, 2 Ba at 3.41–3.43 Å

B) Cm, 378.4 Å³ per formula unit, energy above the lowest 0 meV/atom
   Ba: 20 Mg at 3.46–4.33 Å
   Mg: 9 to 10 Mg at 2.88–3.50 Å, 0 to 3 Ba at 3.46–4.33 Å, 0 to 1 B at 2.35–2.69 Å
   B: 8 Mg at 2.35–2.69 Å

---

BaMg14BiO16 polymorphs (±20 kJ/mol)

a) Pm, 382.6 Å³ per formula unit, relative energy 175.9 kJ/mol; a = 9.506 Å, b = 4.109 Å, c = 9.817 Å, β = 93.9 °
   Ba: 8 O at 2.41–3.60 Å
   Mg: 5 to 6 O at 1.95–2.50 Å
   Bi: 5 O at 2.28–2.82 Å
   O: 2 to 6 Mg at 1.95–2.50 Å, 0 to 2 Ba at 2.41–3.60 Å, 0 to 2 Bi at 2.28–2.82 Å

b) Pm, 374.2 Å³ per formula unit, relative energy 0.0 kJ/mol; a = 4.122 Å, b = 8.223 Å, c = 11.040 Å, β = 90.6 °
   Ba: 5 O at 2.48–2.88 Å
   Mg: 5 to 6 O at 1.99–2.42 Å
   Bi: 4 O at 2.22–2.60 Å
   O: 3 to 6 Mg at 1.99–2.42 Å, 0 to 2 Ba at 2.48–2.88 Å, 0 to 2 Bi at 2.22–2.60 Å

---

BaMg14C polymorphs (±2 kcal/mol)

1) P1, 369.6 Å³ per formula unit, energy above the lowest 0.0 kcal/mol; a = 6.044 Å, b = 6.046 Å, c = 11.549 Å, α = 82.2 °, β = 76.7 °, γ = 64.2 °
   Ba: 1 C at 2.78 Å, 18 Mg at 3.37–4.34 Å
   Mg: 7 to 12 Mg at 2.77–3.46 Å, 0 to 1 C at 2.18–2.48 Å, 0 to 3 Ba at 3.37–4.34 Å
   C: 6 Mg at 2.18–2.48 Å, 1 Ba at 2.78 Å

2) P1, 378.6 Å³ per formula unit, energy above the lowest 2.6 kcal/mol; a = 6.212 Å, b = 6.360 Å, c = 9.780 Å, α = 87.7 °, β = 86.8 °, γ = 79.0 °
   Ba: 19 Mg at 3.39–4.38 Å
   Mg: 8 to 11 Mg at 2.88–3.52 Å, 0 to 3 Ba at 3.39–4.38 Å, 0 to 1 C at 2.18–2.25 Å
   C: 6 Mg at 2.18–2.25 Å